## Lowest-energy products of mixtures of solids, 0 K (computed, from a machine-learned potential)

NaF + NdF3 → NaNdF4   -8 ± 4 kJ/mol
KBr + Mn: no products of lower energy found
9 MoCl6 + 18 Ga → 16 GaCl3 + 3 MoCl2 + 2 Mo3Ga   -4731 ± 80 kJ/mol
AsF3 + Pu → As + PuF3   -718 ± 10 kJ/mol
PdS2 + 2 Ag → Ag2S + PdS   -21 ± 16 kJ/mol
4 RuF3 + 12 SnF2 → 4 Ru + 3 Sn3F8 + 3 SnF4   -1077 ± 80 kJ/mol
FeI2 + 2 Ag → Fe + 2 AgI   -10 ± 10 kJ/mol
ErCl3 + AcCl3: no products of lower energy found

---

## Reaction energies between solids at 0 K

5 NaF + 3 GaF3 → Na5Ga3F14   -1.56 ± 0.16 eV
3 CdTe + Rb2Te → Rb2Cd3Te4   -0.63 ± 0.3 eV
SnBr2 + KBr → KSnBr3   -0.03 ± 0.04 eV
B2O3 + 2 PbO → Pb2B2O5   -0.62 ± 0.15 eV

---

6 NaF + Y2S3 ⟶ 3 Na2S + 2 YF3
Formation energies (kcal/mol): NaF -138; Y2S3 -281; Na2S -89; YF3 -415.
ΔE = 3×(-89) + 2×(-415) − 6×(-138) − 1×(-281) = 12 ± 9 kcal/mol

Na2Te + SrCl2 ⟶ 2 NaCl + SrTe
Formation energies (kcal/mol): Na2Te -77; SrCl2 -200; NaCl -99; SrTe -93.
ΔE = 2×(-99) + 1×(-93) − 1×(-77) − 1×(-200) = -14 ± 4 kcal/mol

6 AgF + Ga2Te3 ⟶ 3 Ag2Te + 2 GaF3
Formation energies (kcal/mol): AgF -48.8; Ga2Te3 -47.1; Ag2Te -7.9; GaF3 -271.3.
ΔE = 3×(-7.9) + 2×(-271.3) − 6×(-48.8) − 1×(-47.1) ≈ -226 ± 12 kcal/mol

3 Rb2S + Lu2Te3 ⟶ 3 Rb2Te + Lu2S3
Formation energies (kcal/mol): Rb2S -83.8; Lu2Te3 -181.9; Rb2Te -81.1; Lu2S3 -269.6.
ΔE = 3×(-81.1) + 1×(-269.6) − 3×(-83.8) − 1×(-181.9) ≈ -80 ± 10 kcal/mol

2 Cs2S + ZrTe2 ⟶ 2 Cs2Te + ZrS2
Formation energies (kcal/mol): Cs2S -86.3; ZrTe2 -71.0; Cs2Te -84.7; ZrS2 -120.6.
ΔE = 2×(-84.7) + 1×(-120.6) − 2×(-86.3) − 1×(-71.0) ≈ -46 ± 6 kcal/mol

2 ScCl3 + Nd2Te3 ⟶ Sc2Te3 + 2 NdCl3
Formation energies (kcal/mol): ScCl3 -227; Nd2Te3 -199; Sc2Te3 -165; NdCl3 -248.
ΔE = 1×(-165) + 2×(-248) − 2×(-227) − 1×(-199) = -8 ± 9 kcal/mol

3 CaS + Lu2Se3 ⟶ 3 CaSe + Lu2S3
Formation energies (kcal/mol): CaS -114; Lu2Se3 -244; CaSe -107; Lu2S3 -270.
ΔE = 3×(-107) + 1×(-270) − 3×(-114) − 1×(-244) = -5 ± 8 kcal/mol

2 ZnF2 + ZrS2 ⟶ 2 ZnS + ZrF4
Formation energies (kcal/mol): ZnF2 -184.6; ZrS2 -120.6; ZnS -48.3; ZrF4 -458.6.
ΔE = 2×(-48.3) + 1×(-458.6) − 2×(-184.6) − 1×(-120.6) ≈ -65 ± 5 kcal/mol

---

## XOF, X = Sc, Y and La, space group P4/nmm (No. 129) (±0.7 kcal/mol per atom)

compound,a (Å),c (Å),X–O distance (Å),formation energy from the elements (kcal/mol)
ScOF,3.582,5.094,2.08,-281
YOF,3.817,5.425,2.23,-294
LaOF,4.059,5.794,2.38,-287

---

## X2O3F, X = V, Mn, Fe and Co, space group Amm2 (No. 38) (±0.03 eV/atom)

compound  a (Å)   b (Å)  c (Å)  volume per formula unit (Å³)  X–O distance (Å)  energy of formation (eV/atom)
V2O3F     11.812  6.284  6.712  62.3                          1.72              -2.668
Mn2O3F    11.799  6.187  6.457  58.9                          1.83              -2.055
Fe2O3F    11.571  6.318  6.738  61.6                          1.85              -1.653
Co2O3F    11.549  5.982  6.256  54.0                          1.80              -1.235

---

## Q3O4F2, Q = V, Mn, Fe and Co, space group Cm (No. 8) (±3 kJ/mol per atom)

compound: V3O4F2, Mn3O4F2, Fe3O4F2, Co3O4F2
a (Å): 8.970, 8.832, 8.996, 8.699
b (Å): 6.299, 6.159, 6.304, 5.982
c (Å): 7.357, 7.537, 7.422, 7.027
β (°): 114.7, 115.2, 116.4, 113.6
volume per formula unit (Å³): 94.4, 92.8, 94.3, 83.8
energy of formation (kJ/mol): -2346, -1867, -1556, -1155